## Crystal structures (calculated, ±3 kJ/mol per atom)

Na6Hf4Zr4Si7S5O48
Space group P1 (No. 1), 222 atoms in the conventional cell
Cell: a = 8.867 Å, b = 15.426 Å, c = 23.062 Å, α = 89.98 °, β = 89.92 °, γ = 89.96 °
Na: neighbours 5 to 7 O at 2.28–3.01 Å
Hf: neighbours 6 O at 1.90–2.35 Å
Zr: neighbours 6 O at 1.92–2.35 Å
Si: neighbours 4 O at 1.59–1.65 Å
S: neighbours 4 O at 1.44–1.50 Å
O: neighbours 0 to 1 Si at 1.59–1.65 Å, 0 to 1 Zr at 1.92–2.35 Å, 0 to 2 Na at 2.28–3.01 Å, 0 to 1 Hf at 1.90–2.35 Å, 0 to 1 S at 1.44–1.50 Å
Volume 1051.5 Å³ per formula unit, formation energy -20190 kJ/mol

Na2Hf2Zr2Si3S3O24
Space group P1 (No. 1), 108 atoms in the conventional cell
Cell: a = 8.867 Å, b = 8.874 Å, c = 22.945 Å, α = 89.74 °, β = 89.34 °, γ = 60.05 °
Na: neighbours 5 to 6 O at 2.25–3.03 Å
Hf: neighbours 6 O at 1.91–2.32 Å
Zr: neighbours 6 O at 1.91–2.37 Å
Si: neighbours 4 O at 1.59–1.66 Å
S: neighbours 4 O at 1.44–1.48 Å
O: neighbours 0 to 1 Si at 1.59–1.66 Å, 0 to 1 Hf at 1.91–2.32 Å, 0 to 1 S at 1.44–1.48 Å, 0 to 2 Na at 2.25–3.03 Å, 0 to 1 Zr at 1.91–2.37 Å
Volume 521.4 Å³ per formula unit, formation energy -9603 kJ/mol

Na2HfZrSi2SO12
Space group P1 (No. 1), 114 atoms in the conventional cell
Cell: a = 8.978 Å, b = 8.979 Å, c = 22.430 Å, α = 89.20 °, β = 89.19 °, γ = 60.13 °
Na: neighbours 6 to 7 O at 2.29–2.98 Å
Hf: neighbours 6 O at 1.96–2.24 Å
Zr: neighbours 6 O at 1.97–2.26 Å
Si: neighbours 4 O at 1.60–1.63 Å
S: neighbours 4 O at 1.45–1.48 Å
O: neighbours 0 to 1 S at 1.45–1.48 Å, 0 to 1 Zr at 1.97–2.26 Å, 0 to 1 Si at 1.60–1.63 Å, 0 to 2 Na at 2.29–2.98 Å, 0 to 1 Hf at 1.96–2.24 Å
Volume 261.3 Å³ per formula unit, formation energy -5297 kJ/mol

Na10Hf4Zr4Si9S3O48
Space group P1 (No. 1), 234 atoms in the conventional cell
Cell: a = 9.004 Å, b = 15.593 Å, c = 22.692 Å, α = 90.43 °, β = 90.39 °, γ = 90.22 °
Na: neighbours 4 to 8 O at 2.22–3.02 Å
Hf: neighbours 6 O at 1.95–2.34 Å
Zr: neighbours 6 O at 1.95–2.35 Å
Si: neighbours 4 O at 1.60–1.64 Å
S: neighbours 4 O at 1.45–1.49 Å
O: neighbours 0 to 1 S at 1.45–1.49 Å, 0 to 1 Hf at 1.95–2.34 Å, 0 to 3 Na at 2.22–3.02 Å, 0 to 1 Zr at 1.95–2.35 Å, 0 to 1 Si at 1.60–1.64 Å
Volume 1061.9 Å³ per formula unit, formation energy -22204 kJ/mol